# Crystal structures (calculated, ±0.05 eV per atom)

### Cs2GaH3P4O14
Space group Pc (No. 7), 48 atoms in the conventional cell
Cell: a = 5.049 Å, b = 7.938 Å, c = 16.860 Å, β = 99.92 °
Cs ×2 at 0.0200 0.1626 0.6341
Cs ×2 at 0.9789 0.3472 0.3643
Ga ×2 at 0.9992 0.2533 0.0018
P ×2 at 0.4644 0.0310 0.9570
P ×2 at 0.5300 0.4772 0.0440
P ×2 at 0.6685 0.1851 0.8250
P ×2 at 0.3357 0.3141 0.1760
H ×2 at 0.5020 0.2343 0.4903
H ×2 at 0.6627 0.9385 0.7693
H ×2 at 0.3402 0.5603 0.2315
O ×2 at 0.4382 0.1134 0.8706
O ×2 at 0.5618 0.3858 0.1301
O ×2 at 0.5226 0.8426 0.9415
O ×2 at 0.4699 0.6606 0.0564
O ×2 at 0.1959 0.0446 0.9834
O ×2 at 0.8009 0.4569 0.0178
O ×2 at 0.6958 0.8924 0.5136
O ×2 at 0.3055 0.6105 0.4876
O ×2 at 0.1249 0.7757 0.6172
O ×2 at 0.8758 0.7261 0.3850
O ×2 at 0.7992 0.0233 0.7951
O ×2 at 0.2035 0.4751 0.2070
O ×2 at 0.4702 0.7885 0.7450
O ×2 at 0.5342 0.7121 0.2563
Volume 332.8 Å³ per formula unit, formation energy −55.07 eV per formula unit

### CsGaHP3O10
Space group Pc (No. 7), 32 atoms in the conventional cell
Cell: a = 8.823 Å, b = 4.967 Å, c = 11.779 Å, β = 117.64 °
Cs ×2 at 0.4993 0.0106 0.7561
Ga ×2 at 0.0005 0.0000 0.5000
P ×2 at 0.2210 0.4990 0.4936
P ×2 at 0.7755 0.4993 0.5018
P ×2 at 0.9997 0.2392 0.7485
H ×2 at 0.4848 0.5073 0.5040
O ×2 at 0.1485 0.6858 0.5559
O ×2 at 0.8592 0.3167 0.4447
O ×2 at 0.1958 0.2039 0.5064
O ×2 at 0.8119 0.7948 0.4956
O ×2 at 0.0807 0.0874 0.6815
O ×2 at 0.9258 0.9160 0.3193
O ×2 at 0.1424 0.4386 0.8439
O ×2 at 0.8551 0.5699 0.1532
O ×2 at 0.4135 0.5620 0.5507
O ×2 at 0.5864 0.4482 0.4446
Volume 228.7 Å³ per formula unit, formation energy −38.43 eV per formula unit

### Cs2TlGaH6
Space group Fm-3m (No. 225), 40 atoms in the conventional cell
Cell: a = 8.656 Å
Cs ×8 at 0.2500 0.2500 0.7500
Tl ×4 at 0.0000 0.5000 0.0000
Ga ×4 at 0.5000 0.5000 0.0000
H ×24 at 0.2065 0.0000 0.0000
Volume 162.2 Å³ per formula unit, formation energy −0.51 eV per formula unit
Same arrangement of atoms: Ba2LaVO6

### Cs2InGaI6
Space group Fm-3m (No. 225), 40 atoms in the conventional cell
Cell: a = 11.888 Å
Cs ×8 at 0.7500 0.2500 0.2500
In ×4 at 0.5000 0.0000 0.0000
Ga ×4 at 0.0000 0.5000 0.5000
I ×24 at 0.2564 0.5000 0.5000
Volume 420.0 Å³ per formula unit, formation energy −10.50 eV per formula unit
Same arrangement of atoms: Ba2CaIrO6, Rb2AgMoF6, Ba2EuCrO6, Rb2KAsI6

### Cs2KGaI6
Space group Fm-3m (No. 225), 40 atoms in the conventional cell
Cell: a = 12.029 Å
Cs ×8 at 0.2500 0.7500 0.2500
K ×4 at 0.5000 0.0000 0.0000
Ga ×4 at 0.5000 0.5000 0.0000
I ×24 at 0.2290 0.5000 0.5000
Volume 435.1 Å³ per formula unit, formation energy −12.20 eV per formula unit
Same arrangement of atoms: ZnPb2WO6, Rb2AgAlF6, CoPb2NbO6, Cs2HgScI6

### Cs2TlGaI6
Space group Fm-3m (No. 225), 40 atoms in the conventional cell
Cell: a = 11.963 Å
Cs ×8 at 0.7500 0.7500 0.7500
Tl ×4 at 0.0000 0.0000 0.5000
Ga ×4 at 0.0000 0.5000 0.5000
I ×24 at 0.7311 0.0000 0.5000
Volume 428.0 Å³ per formula unit, formation energy −10.29 eV per formula unit
Same arrangement of atoms: Ba2GdNbO6, Rb2AgInCl6, Sr2SmUO6, Sr2ZrSnO6

### CsK4GaO4
Space group Pbca (No. 61), 80 atoms in the conventional cell
Cell: a = 6.610 Å, b = 20.812 Å, c = 11.398 Å
Cs ×8 at 0.4190 0.5035 0.1559
K ×8 at 0.5955 0.7464 0.9162
K ×8 at 0.4027 0.9332 0.9396
K ×8 at 0.0930 0.6784 0.3277
K ×8 at 0.4046 0.6373 0.7028
Ga ×8 at 0.8017 0.6284 0.5339
O ×8 at 0.2791 0.2031 0.8828
O ×8 at 0.3173 0.4439 0.3946
O ×8 at 0.0853 0.6208 0.5400
O ×8 at 0.7201 0.6352 0.3757
Volume 196.0 Å³ per formula unit, formation energy −16.99 eV per formula unit

### Cs2NaGaP2
Space group Ibam (No. 72), 24 atoms in the conventional cell
Cell: a = 6.699 Å, b = 15.748 Å, c = 6.435 Å
Cs ×8 at 0.7334 0.1744 0.0000
Na ×4 at 0.0000 0.5000 0.7500
Ga ×4 at 0.0000 0.0000 0.2500
P ×8 at 0.6991 0.4172 0.0000
Volume 169.7 Å³ per formula unit, formation energy −3.56 eV per formula unit

---

# CsMg6Ga polymorphs (±1.2 kcal/mol)

a) Pm, 234.9 Å³ per formula unit, relative energy 0.0 kcal/mol
   Cs: 2 Ga at 3.66 Å, 14 Mg at 3.67–4.33 Å, 2 Cs at 4.52 Å
   Mg: 2 Ga at 2.75 Å, 6 Mg at 3.02–3.35 Å, 2 Cs at 3.67–3.83 Å
   Mg: 2 Ga at 2.98 Å, 8 Mg at 3.02–3.36 Å, 2 Cs at 4.16–4.30 Å
   Mg: 8 Mg at 3.06–3.31 Å, 2 Cs at 3.94–4.33 Å
   Mg: 1 Ga at 2.74 Å, 8 Mg at 3.06–3.35 Å, 2 Cs at 4.01 Å
   Mg: 1 Ga at 2.88 Å, 7 Mg at 3.10–3.36 Å, 2 Cs at 3.98 Å
   Mg: 1 Ga at 2.82 Å, 5 Mg at 3.18–3.26 Å, 4 Cs at 4.07–4.33 Å
   Ga: 7 Mg at 2.74–2.98 Å, 2 Cs at 3.66 Å
b) Amm2, 268.0 Å³ per formula unit, relative energy 6.2 kcal/mol
   Cs: 2 Ga at 4.02 Å, 8 Mg at 4.03–4.36 Å, 2 Cs at 4.84 Å
   Mg: 1 Ga at 2.81 Å, 8 Mg at 3.00–3.20 Å, 1 Cs at 4.36 Å
   Mg: 2 Ga at 2.89 Å, 6 Mg at 3.09–3.39 Å, 2 Cs at 4.07 Å
   Mg: 8 Mg at 3.02–3.23 Å, 2 Cs at 4.03 Å
   Mg: 8 Mg at 3.03–3.39 Å
   Ga: 6 Mg at 2.81–2.89 Å, 2 Cs at 4.02 Å

---

# CsGaH4 polymorphs (±7 meV/atom)

A) Pnma, 110.5 Å³ per formula unit, relative energy 0 meV/atom; a = 9.846 Å, b = 5.794 Å, c = 7.747 Å
   Cs (0.186, 0.750, 0.338): 12 H at 3.03–3.49 Å
   Ga (0.558, 0.750, 0.695): 4 H at 1.59 Å
   H (0.409, 0.750, 0.617): 1 Ga at 1.59 Å, 3 Cs at 3.07–3.49 Å
   H (0.674, 0.750, 0.552): 1 Ga at 1.59 Å, 3 Cs at 3.03–3.32 Å
   H (0.423, 0.472, 0.185): 1 Ga at 1.60 Å, 3 Cs at 3.06–3.17 Å
B) P4_2/nmc, 115.2 Å³ per formula unit, relative energy 5 meV/atom; a = 5.482 Å, c = 7.667 Å; origin choice 2
   Cs (0.250, 0.750, 0.250): 12 H at 3.19–3.23 Å
   Ga (0.750, 0.250, 0.250): 4 H at 1.59 Å
   H (0.750, 0.013, 0.130): 1 Ga at 1.59 Å, 3 Cs at 3.19–3.23 Å

---

# Crystal structures (±1.2 kcal/mol per atom)

### CsGaUP2O10
Space group P-1 (No. 2), 30 atoms in the conventional cell
Cell: a = 7.747 Å, b = 8.455 Å, c = 8.943 Å, α = 66.47 °, β = 70.45 °, γ = 83.93 °
Cs ×2 at 0.6619 0.6869 0.4939
U ×2 at 0.2155 0.9206 0.3349
Ga ×2 at 0.2461 0.5819 0.9890
P ×2 at 0.0428 0.6730 0.7166
P ×2 at 0.5305 0.7366 0.0580
O ×2 at 0.6296 0.0044 0.5960
O ×2 at 0.4507 0.7699 0.2226
O ×2 at 0.6883 0.8611 0.9294
O ×2 at 0.1146 0.4614 0.2138
O ×2 at 0.9449 0.1592 0.7243
O ×2 at 0.7953 0.3569 0.4210
O ×2 at 0.0233 0.1485 0.3785
O ×2 at 0.5940 0.5477 0.1136
O ×2 at 0.0884 0.6765 0.8689
O ×2 at 0.3812 0.7519 0.9745
Volume 252.9 Å³ per formula unit, formation energy -962 kcal/mol

### CsGaVP2O10
Space group P2_1/c (No. 14), 60 atoms in the conventional cell
Cell: a = 8.220 Å, b = 7.553 Å, c = 14.198 Å, β = 108.88 °
Cs ×4 at 0.3397 0.9930 0.7265
V ×4 at 0.7909 0.9999 0.6350
Ga ×4 at 0.7508 0.9155 0.9843
P ×4 at 0.9830 0.8400 0.8481
P ×4 at 0.5396 0.2359 0.4626
O ×4 at 0.9428 0.8583 0.7345
O ×4 at 0.6589 0.0774 0.5073
O ×4 at 0.8715 0.7959 0.5494
O ×4 at 0.9746 0.1435 0.6257
O ×4 at 0.6064 0.8291 0.6286
O ×4 at 0.8213 0.8839 0.8732
O ×4 at 0.1347 0.9604 0.8977
O ×4 at 0.6398 0.3692 0.4230
O ×4 at 0.7249 0.1300 0.7025
O ×4 at 0.4689 0.3138 0.5410
Volume 208.5 Å³ per formula unit, formation energy -801 kcal/mol

### CsGa2Se4O14
Space group C2/c (No. 15), 84 atoms in the conventional cell
Cell: a = 16.468 Å, b = 7.334 Å, c = 12.444 Å, β = 122.58 °
Cs ×4 at 0.0000 0.7163 0.2500
Ga ×8 at 0.6818 0.0426 0.1048
Se ×8 at 0.7375 0.4564 0.0912
Se ×8 at 0.0303 0.7380 0.6010
O ×8 at 0.1879 0.4762 0.9578
O ×8 at 0.6983 0.0710 0.2687
O ×8 at 0.2251 0.7603 0.8592
O ×8 at 0.5735 0.1987 0.0403
O ×8 at 0.1111 0.6877 0.5616
O ×8 at 0.0312 0.9675 0.6052
O ×8 at 0.6911 0.3895 0.3278
Volume 316.6 Å³ per formula unit, formation energy -446 kcal/mol

### Cs3GaP2
Space group P2_1/c (No. 14), 48 atoms in the conventional cell
Cell: a = 11.037 Å, b = 8.543 Å, c = 18.832 Å, β = 99.24 °
Cs ×4 at 0.8788 0.5687 0.6131
Cs ×4 at 0.7925 0.1234 0.6605
Cs ×4 at 0.6528 0.9791 0.4676
Cs ×4 at 0.7636 0.0813 0.9244
Cs ×4 at 0.5807 0.4467 0.7428
Cs ×4 at 0.8588 0.7617 0.7910
Ga ×4 at 0.5467 0.6190 0.5562
Ga ×4 at 0.9618 0.4442 0.9243
P ×4 at 0.6074 0.7973 0.6415
P ×4 at 0.4503 0.6567 0.4365
P ×4 at 0.9907 0.7043 0.9691
P ×4 at 0.9002 0.3579 0.8107
Volume 219.1 Å³ per formula unit, formation energy -77 kcal/mol

### CsGaS3
Space group P2_1/c (No. 14), 20 atoms in the conventional cell
Cell: a = 7.452 Å, b = 12.354 Å, c = 6.372 Å, β = 108.01 °
Cs ×4 at 0.7550 0.9170 0.7881
Ga ×4 at 0.3121 0.7719 0.8576
S ×4 at 0.5123 0.3280 0.3055
S ×4 at 0.0528 0.6731 0.8636
S ×4 at 0.1959 0.5808 0.1420
Volume 139.5 Å³ per formula unit, formation energy -120 kcal/mol

### Cs2GaSb2
Space group Pnma (No. 62), 40 atoms in the conventional cell
Cell: a = 17.859 Å, b = 11.016 Å, c = 8.318 Å
Cs ×8 at 0.6386 0.4450 0.8696
Cs ×8 at 0.6304 0.4676 0.3779
Ga ×4 at 0.5779 0.7500 0.1083
Ga ×4 at 0.0789 0.7500 0.8600
Sb ×4 at 0.7205 0.7500 0.6993
Sb ×4 at 0.0139 0.2500 0.3728
Sb ×4 at 0.2197 0.7500 0.4514
Sb ×4 at 0.5026 0.7500 0.3752
Volume 204.5 Å³ per formula unit, formation energy -63 kcal/mol